Polymorphs of RbSr2MgNb3O10 (calculated, machine-learned potential, ±11 kJ/mol)

1) P1, 264.3 Å³ per formula unit, energy above the lowest 0.0 kJ/mol; a = 3.962 Å, b = 3.978 Å, c = 16.771 Å, α = 90.5 °, β = 90.1 °, γ = 90.0 °
   Rb: 8 O at 2.88–3.41 Å
   Sr: 12 O at 2.62–2.95 Å
   Mg: 3 O at 2.01–2.18 Å
   Nb: 6 O at 1.80–2.24 Å
   O: 1 to 2 Nb at 1.80–2.24 Å, 0 to 2 Mg at 2.01–2.18 Å, 0 to 4 Rb at 2.88–3.41 Å, 0 to 4 Sr at 2.62–2.95 Å

2) P4/mmm, 259.9 Å³ per formula unit, energy above the lowest 321.6 kJ/mol; a = 4.005 Å, c = 16.200 Å
   Rb: 8 O at 3.17 Å
   Sr: 8 O at 2.45–3.02 Å
   Mg: 4 O at 2.00 Å
   Nb: 5 to 6 O at 1.75–2.06 Å
   O: 1 to 2 Nb at 1.75–2.06 Å, 0 to 4 Rb at 3.17 Å, 0 to 4 Sr at 2.45–3.02 Å, 0 to 2 Mg at 2.00 Å

3) Pmm2, 264.4 Å³ per formula unit, energy above the lowest 0.0 kJ/mol; a = 3.962 Å, b = 3.977 Å, c = 16.776 Å
   Rb: 8 O at 2.88–3.41 Å
   Sr: 12 O at 2.62–2.95 Å
   Mg: 3 O at 2.01–2.18 Å
   Nb: 6 O at 1.80–2.24 Å
   O: 1 to 2 Nb at 1.80–2.24 Å, 0 to 2 Mg at 2.01–2.18 Å, 0 to 4 Rb at 2.88–3.41 Å, 0 to 4 Sr at 2.62–2.95 Å